# Relaxed crystal structure (computed, machine-learned potential, ±0.03 eV per atom)

### RhO2F6
Space group P-1 (No. 2), 9 atoms in the conventional cell
Cell: a = 4.878 Å, b = 4.908 Å, c = 5.015 Å, α = 87.67 °, β = 79.82 °, γ = 76.66 °
Rh ×1 at 0.0000 0.0000 0.0000; neighbours 6 F at 1.82–1.86 Å
O ×2 at 0.5826 0.5311 0.5502; neighbours 1 O at 1.13 Å
F ×2 at 0.2213 0.0942 0.6825; neighbours 1 Rh at 1.86 Å
F ×2 at 0.3290 0.7675 0.0935; neighbours 1 Rh at 1.86 Å
F ×2 at 0.9413 0.7102 0.8179; neighbours 1 Rh at 1.82 Å
Volume 115.0 Å³ per formula unit, formation energy -7.67 eV per formula unit

* * *

# Relaxed crystal structures (±5 kJ/mol per atom)

Zn2CoWO6
Space group R3 (No. 146), 30 atoms in the conventional cell
Cell: a = 5.169 Å, c = 13.794 Å
Zn ×3 at 0.0000 0.0000 0.2223
Zn ×3 at 0.6667 0.3333 0.0892
Co ×3 at 0.3333 0.6667 0.1785
W ×3 at 0.0000 0.0000 0.0111
O ×9 at 0.0157 0.2988 0.1087
O ×9 at 0.6405 0.0111 0.2786
Volume 106.4 Å³ per formula unit, formation energy -1790 kJ/mol

Fe3P4O15
Space group Pnc2 (No. 30), 88 atoms in the conventional cell
Cell: a = 6.325 Å, b = 10.777 Å, c = 17.367 Å
Fe ×2 at 0.0000 0.5000 0.1581
Fe ×2 at 0.0000 0.0000 0.1357
Fe ×4 at 0.7391 0.2417 0.2487
Fe ×2 at 0.5000 0.5000 0.3684
Fe ×2 at 0.5000 0.0000 0.3494
P ×4 at 0.1312 0.7399 0.0762
P ×2 at 0.5000 0.5000 0.2067
P ×2 at 0.5000 0.0000 0.1883
P ×2 at 0.0000 0.5000 0.3100
P ×2 at 0.0000 0.0000 0.2962
P ×4 at 0.3613 0.7559 0.4243
O ×4 at 0.2303 0.7040 0.9974
O ×4 at 0.0096 0.8583 0.0672
O ×4 at 0.9829 0.6280 0.0907
O ×4 at 0.3079 0.4849 0.1542
O ×4 at 0.7028 0.2564 0.1388
O ×4 at 0.3051 0.0187 0.1405
O ×4 at 0.9681 0.3945 0.2454
O ×4 at 0.5321 0.3898 0.2632
O ×4 at 0.9665 0.1100 0.2370
O ×4 at 0.5280 0.1091 0.2484
O ×4 at 0.1939 0.4740 0.3557
O ×4 at 0.7937 0.2509 0.3571
O ×4 at 0.1938 0.0161 0.3445
O ×4 at 0.4636 0.6317 0.4397
O ×4 at 0.5179 0.8594 0.4149
Volume 295.9 Å³ per formula unit, formation energy -4473 kJ/mol

KAlO2
Space group Pbca (No. 61), 64 atoms in the conventional cell
Cell: a = 5.396 Å, b = 10.831 Å, c = 15.409 Å
K ×8 at 0.7548 0.0107 0.0619
K ×8 at 0.7979 0.2620 0.1849
Al ×8 at 0.2572 0.0081 0.1886
Al ×8 at 0.2817 0.2626 0.0637
O ×8 at 0.5508 0.4837 0.2211
O ×8 at 0.8055 0.1589 0.3495
O ×8 at 0.5720 0.2881 0.0157
O ×8 at 0.6728 0.4042 0.3953
Volume 56.3 Å³ per formula unit, formation energy -1134 kJ/mol

Ta3O5F5
Space group Cm (No. 8), 26 atoms in the conventional cell
Cell: a = 5.629 Å, b = 23.223 Å, c = 3.966 Å, β = 134.65 °
Ta ×2 at 0.5684 0.5000 0.0421
Ta ×4 at 0.9851 0.1629 0.0423
O ×4 at 0.4847 0.3382 0.4917
O ×2 at 0.0158 0.5000 0.4860
O ×4 at 0.9974 0.0816 0.9880
F ×4 at 0.4876 0.1637 0.4940
F ×4 at 0.9966 0.2430 0.9752
F ×2 at 0.5129 0.5000 0.4895
Volume 184.4 Å³ per formula unit, formation energy -3912 kJ/mol

MgAl2Sn2
Space group P-3m1 (No. 164), 5 atoms in the conventional cell
Cell: a = 4.331 Å, c = 7.317 Å
Mg ×1 at 0.0000 0.0000 0.0000
Al ×2 at 0.6667 0.3333 0.3843
Sn ×2 at 0.6667 0.3333 0.7702
Volume 118.9 Å³ per formula unit, formation energy 14 kJ/mol

Ca2Nb2O7
Space group Pna2_1 (No. 33), 88 atoms in the conventional cell
Cell: a = 26.377 Å, b = 7.657 Å, c = 5.465 Å
Ca ×4 at 0.7062 0.1235 0.2503
Ca ×4 at 0.6889 0.6230 0.2629
Ca ×4 at 0.4478 0.3829 0.2377
Ca ×4 at 0.0337 0.3769 0.6656
Nb ×4 at 0.5884 0.8772 0.2299
Nb ×4 at 0.3090 0.6222 0.2514
Nb ×4 at 0.9131 0.8683 0.7259
Nb ×4 at 0.3077 0.1297 0.2498
O ×4 at 0.9020 0.6239 0.8345
O ×4 at 0.2067 0.8759 0.8505
O ×4 at 0.3392 0.6520 0.5731
O ×4 at 0.2605 0.5829 0.9806
O ×4 at 0.6598 0.9010 0.0706
O ×4 at 0.2603 0.1686 0.9797
O ×4 at 0.8626 0.3133 0.0588
O ×4 at 0.8641 0.9353 0.0609
O ×4 at 0.0363 0.6534 0.4504
O ×4 at 0.0306 0.1037 0.4301
O ×4 at 0.6949 0.1244 0.6868
O ×4 at 0.9521 0.4037 0.4599
O ×4 at 0.9428 0.8374 0.4348
O ×4 at 0.9011 0.1233 0.6606
Volume 138.0 Å³ per formula unit, formation energy -3396 kJ/mol

TlBiP2Se6
Space group P2_1/c (No. 14), 80 atoms in the conventional cell
Cell: a = 12.217 Å, b = 7.530 Å, c = 22.887 Å, β = 97.68 °
Tl ×4 at 0.6620 0.4178 0.5768
Tl ×4 at 0.5815 0.9085 0.6758
Bi ×4 at 0.7972 0.8497 0.4200
Bi ×4 at 0.9405 0.1485 0.8289
P ×4 at 0.5964 0.9041 0.8468
P ×4 at 0.3373 0.8754 0.0929
P ×4 at 0.9169 0.1280 0.6559
P ×4 at 0.1449 0.0955 0.4040
Se ×4 at 0.2793 0.5067 0.9657
Se ×4 at 0.4561 0.9934 0.7890
Se ×4 at 0.2773 0.6843 0.1545
Se ×4 at 0.0518 0.4953 0.2176
Se ×4 at 0.1997 0.5046 0.5326
Se ×4 at 0.9988 0.3092 0.9423
Se ×4 at 0.7833 0.2812 0.2014
Se ×4 at 0.0232 0.6784 0.4040
Se ×4 at 0.1831 0.1995 0.8421
Se ×4 at 0.2570 0.1889 0.1926
Se ×4 at 0.5297 0.2704 0.4496
Se ×4 at 0.5647 0.6942 0.9096
Volume 260.8 Å³ per formula unit, formation energy -243 kJ/mol

Mo13Ge23
Space group P-4n2 (No. 118), 144 atoms in the conventional cell
Cell: a = 5.960 Å, c = 63.522 Å
Ge ×8 at 0.6631 0.3439 0.4235
Ge ×8 at 0.7039 0.6493 0.9660
Ge ×8 at 0.3132 0.6490 0.1181
Ge ×8 at 0.3323 0.1533 0.4029
Ge ×8 at 0.7864 0.6500 0.3599
Ge ×8 at 0.8490 0.7551 0.8371
Ge ×8 at 0.3495 0.2768 0.1857
Ge ×8 at 0.3511 0.1947 0.7919
Ge ×8 at 0.8269 0.1513 0.7707
Ge ×8 at 0.1795 0.3502 0.0557
Ge ×8 at 0.1509 0.7338 0.9886
Ge ×4 at 0.6593 0.1593 0.2500
Mo ×4 at 0.5000 0.0000 0.8266
Mo ×4 at 0.0000 0.5000 0.7869
Mo ×4 at 0.0000 0.0000 0.0399
Mo ×4 at 0.5000 0.5000 0.7679
Mo ×4 at 0.0000 0.0000 0.4225
Mo ×4 at 0.0000 0.5000 0.8666
Mo ×4 at 0.5000 0.5000 0.8467
Mo ×4 at 0.5000 0.5000 0.3066
Mo ×2 at 0.0000 0.5000 0.2500
Mo ×4 at 0.0000 0.0000 0.1138
Mo ×4 at 0.0000 0.5000 0.0951
Mo ×4 at 0.5000 0.0000 0.4408
Mo ×4 at 0.0000 0.5000 0.0201
Mo ×2 at 0.5000 0.5000 0.0000
Volume 564.1 Å³ per formula unit, formation energy -585 kJ/mol